Lowest-energy products of mixtures of solids, 0 K (computed)

Sb2O3 + Re: no products of lower energy found
Hf3N4 + Be3N2: no products of lower energy found
Hg2Br2 + HoBr3: no products of lower energy found
OsS2 + W → Os + WS2   -1.25 ± 0.14 eV
SnS + BeS: no products of lower energy found
ThI4 + TiI4: no products of lower energy found
YI3 + HoI3: no products of lower energy found
3 GaI3 + 3 Sm → Ga + Ga2I3 + 3 SmI2   -12.08 ± 0.3 eV

---

CrF3 + CdF2: no products of lower energy found

EuF3 + Tl: no products of lower energy found

3 IrO2 + 4 Ho → 3 Ir + 2 Ho2O3
Formation energies (kJ/mol): IrO2 -249.7; Ho 0.0; Ir 0.0; Ho2O3 -1888.0.
ΔE = 3×(0.0) + 2×(-1888.0) − 3×(-249.7) − 4×(0.0) ≈ -3027 ± 20 kJ/mol

BeI2 + Hg: no products of lower energy found

AlF3 + ZrF4: no products of lower energy found

YI3 + PbI2: no products of lower energy found

3 CoCl2 + 4 Ni → 3 NiCl2 + Co3Ni
Formation energies (kJ/mol): CoCl2 -314.0; Ni 0.0; NiCl2 -312.4; Co3Ni -7.8.
ΔE = 3×(-312.4) + 1×(-7.8) − 3×(-314.0) − 4×(0.0) ≈ -3 ± 20 kJ/mol

OsBr4 + 2 Mn → Os + 2 MnBr2
Formation energies (kJ/mol): OsBr4 -59.8; Mn 0.0; Os 0.0; MnBr2 -383.2.
ΔE = 1×(0.0) + 2×(-383.2) − 1×(-59.8) − 2×(0.0) ≈ -707 ± 13 kJ/mol

NbF5 + Mo: no products of lower energy found

Tm2O3 + V: no products of lower energy found

---

CoCl2 + SbCl3: no products of lower energy found

TiI4 + Zr -> TiI2 + ZrI2
Formation energies (eV): TiI4 -4.02; Zr 0.00; TiI2 -2.60; ZrI2 -3.12.
ΔE = 1×(-2.60) + 1×(-3.12) − 1×(-4.02) − 1×(0.00) = -1.70 ± 0.12 eV

ScBr3 + In: no products of lower energy found

NiI2 + TiI4: no products of lower energy found

AgCl + SrCl2: no products of lower energy found

9 CuSe + Y2Se3 -> 3 CuSe2 + 2 Cu3YSe3
Formation energies (eV): CuSe -0.4334; Y2Se3 -10.9827; CuSe2 -0.5055; Cu3YSe3 -6.7786.
ΔE = 3×(-0.5055) + 2×(-6.7786) − 9×(-0.4334) − 1×(-10.9827) ≈ -0.19 ± 0.7 eV